Crystal structure (computed, machine-learned potential, ±0.7 kcal/mol per atom)

ScMn2O5
Space group Cmcm (No. 63), 32 atoms in the conventional cell
Cell: a = 3.898 Å, b = 9.556 Å, c = 9.750 Å
Sc ×4 at 0.5000 0.2063 0.2500; neighbours 6 O at 2.02–2.17 Å
Mn ×8 at 0.5000 0.1379 0.5550; neighbours 6 O at 1.86–2.05 Å
O ×8 at 0.5000 0.0472 0.1141; neighbours 2 Mn at 1.86 Å, 1 Sc at 2.02 Å
O ×8 at 0.5000 0.3138 0.4461; neighbours 3 Mn at 1.99 Å, 1 Sc at 2.17 Å
O ×4 at 0.0000 0.2829 0.2500; neighbours 2 Mn at 2.05 Å, 2 Sc at 2.08 Å
Volume 90.8 Å³ per formula unit, formation energy -463 kcal/mol